Relaxed crystal structures (calculated, from a machine-learned potential, ±0.7 kcal/mol per atom)

### CrAgTe2
Space group R3m (No. 160), 12 atoms in the conventional cell
Cell: a = 4.016 Å, c = 21.814 Å
Cr ×3; neighbours 6 Te at 2.72–2.77 Å, 1 Ag at 3.18 Å
Ag ×3; neighbours 4 Te at 2.67–2.86 Å, 1 Cr at 3.18 Å
Te ×3; neighbours 1 Ag at 2.67 Å, 3 Cr at 2.72 Å
Te ×3; neighbours 3 Cr at 2.77 Å, 3 Ag at 2.86 Å
Volume 101.6 Å³ per formula unit, formation energy -22 kcal/mol

---

### Na7Al4SiP5O24
Space group P1 (No. 1), 123 atoms in the conventional cell
Cell: a = 8.528 Å, b = 8.535 Å, c = 21.008 Å, α = 89.72 °, β = 89.97 °, γ = 60.03 °
Na: neighbours 6 to 8 O at 2.27–3.04 Å
Al: neighbours 6 O at 1.80–2.02 Å
Si: neighbours 4 O at 1.61–1.63 Å
P: neighbours 4 O at 1.51–1.56 Å
O: neighbours 0 to 1 P at 1.51–1.56 Å, 1 Al at 1.80–2.02 Å, 1 to 3 Na at 2.27–3.04 Å, 0 to 1 Si at 1.61–1.63 Å
Volume 441.6 Å³ per formula unit, formation energy -2692 kcal/mol